Crystal structures (computed, from a machine-learned potential, ±1.2 kcal/mol per atom)

Rb2SCl6F
Space group Fm-3m (No. 225), 40 atoms in the conventional cell
Cell: a = 9.713 Å
Rb ×8 at 0.7500 0.7500 0.2500; neighbours 12 Cl at 3.44 Å
S ×4 at 0.0000 0.0000 0.0000; neighbours 6 Cl at 2.27 Å
Cl ×24 at 0.2668 0.5000 0.0000; neighbours 1 S at 2.27 Å, 4 Rb at 3.44 Å
F ×4 at 0.0000 0.5000 0.0000
Volume 229.1 Å³ per formula unit, formation energy -232 kcal/mol
Same arrangement of atoms: Cs2ICl6F

---

La2Ir3Sb4
Space group Pnma (No. 62), 36 atoms in the conventional cell
Cell: a = 16.198 Å, b = 4.579 Å, c = 10.947 Å
La ×4 at 0.5051 0.7500 0.7489; neighbours 8 Ir at 3.23–3.67 Å, 9 Sb at 3.31–3.84 Å, 4 La at 4.36–4.58 Å
La ×4 at 0.7500 0.7500 0.5840; neighbours 9 Sb at 3.25–3.75 Å, 6 Ir at 3.30–3.55 Å, 4 La at 4.36–4.58 Å
Sb ×4 at 0.6521 0.7500 0.2733; neighbours 3 Ir at 2.58–2.69 Å, 5 La at 3.43–3.75 Å
Sb ×4 at 0.7088 0.7500 0.8829; neighbours 3 Ir at 2.61–2.66 Å, 4 La at 3.25–3.61 Å, 2 Sb at 3.31 Å
Sb ×4 at 0.8959 0.7500 0.0622; neighbours 4 Ir at 2.62–2.65 Å, 5 La at 3.30–3.84 Å
Sb ×4 at 0.9319 0.7500 0.4470; neighbours 4 Ir at 2.60–2.63 Å, 2 Sb at 3.31 Å, 4 La at 3.31–3.53 Å
Ir ×4 at 0.5569 0.7500 0.4639; neighbours 4 Sb at 2.59–2.64 Å, 2 Ir at 3.04 Å, 4 La at 3.23–3.42 Å
Ir ×4 at 0.5926 0.7500 0.0545; neighbours 5 Sb at 2.58–2.66 Å, 5 La at 3.44–3.63 Å
Ir ×4 at 0.8183 0.7500 0.2755; neighbours 5 Sb at 2.61–2.69 Å, 5 La at 3.30–3.67 Å
Volume 203.0 Å³ per formula unit, formation energy -174 kcal/mol

---

DyP2O2
Space group P1 (No. 1), 20 atoms in the conventional cell
Cell: a = 6.197 Å, b = 7.660 Å, c = 8.209 Å, α = 71.09 °, β = 70.48 °, γ = 73.80 °
Dy ×1 at 0.1364 0.9755 0.8980; neighbours 5 O at 2.21–2.49 Å, 2 P at 2.82 Å
Dy ×1 at 0.1498 0.5852 0.3652; neighbours 4 O at 2.23–2.37 Å, 1 P at 2.78 Å
Dy ×1 at 0.6842 0.1913 0.4337; neighbours 4 O at 2.21–2.57 Å, 1 P at 2.81 Å
Dy ×1 at 0.0035 0.5722 0.9422; neighbours 4 O at 2.21–2.35 Å, 2 P at 2.75–2.83 Å
P ×1 at 0.4176 0.8541 0.2829; neighbours 1 O at 1.61 Å, 2 P at 2.11–2.28 Å, 1 Dy at 2.78 Å
P ×1 at 0.3596 0.3860 0.6790; neighbours 1 O at 1.67 Å, 1 P at 2.23 Å, 1 Dy at 2.81 Å
P ×1 at 0.6169 0.6297 0.8071; neighbours 1 O at 1.60 Å, 2 P at 2.19–2.20 Å, 1 Dy at 2.83 Å
P ×1 at 0.7111 0.3818 0.6990; neighbours 1 O at 1.62 Å, 2 P at 2.20–2.23 Å
P ×1 at 0.7453 0.9338 0.1981; neighbours 1 O at 1.72 Å, 1 P at 2.11 Å, 1 Dy at 2.82 Å
P ×1 at 0.1073 0.2011 0.1203; neighbours 1 O at 1.69 Å, 1 P at 2.13 Å, 2 Dy at 2.75–2.83 Å
P ×1 at 0.8507 0.8204 0.6258; neighbours 1 O at 1.67 Å, 1 P at 2.19 Å
P ×1 at 0.2173 0.1284 0.3570; neighbours 1 O at 1.64 Å, 2 P at 2.13–2.28 Å
O ×1 at 0.3496 0.8083 0.1300; neighbours 1 P at 1.61 Å, 2 Dy at 2.37–2.48 Å
O ×1 at 0.3779 0.1577 0.7028; neighbours 1 P at 1.67 Å, 2 Dy at 2.21–2.38 Å
O ×1 at 0.3413 0.7011 0.8422; neighbours 1 P at 1.60 Å, 2 Dy at 2.23–2.35 Å
O ×1 at 0.8568 0.4276 0.4907; neighbours 1 P at 1.62 Å, 2 Dy at 2.23–2.57 Å
O ×1 at 0.9437 0.7366 0.1521; neighbours 1 P at 1.72 Å, 3 Dy at 2.32–2.49 Å
O ×1 at 0.8471 0.3481 0.1618; neighbours 1 P at 1.69 Å, 2 Dy at 2.21 Å
O ×1 at 0.9238 0.8703 0.7814; neighbours 1 P at 1.67 Å, 2 Dy at 2.25–2.29 Å
O ×1 at 0.3600 0.2908 0.3308; neighbours 1 P at 1.64 Å, 2 Dy at 2.28–2.32 Å
Volume 85.3 Å³ per formula unit, formation energy -212 kcal/mol

---

YReN3
Space group Pnma (No. 62), 20 atoms in the conventional cell
Cell: a = 5.563 Å, b = 7.669 Å, c = 5.343 Å
Y ×4 at 0.9389 0.2500 0.4888; neighbours 10 N at 2.34–3.25 Å
Re ×4 at 0.5000 0.5000 0.5000; neighbours 6 N at 1.97–2.00 Å
N ×8 at 0.7977 0.5430 0.6994; neighbours 2 Re at 1.99 Å, 3 Y at 2.38–2.63 Å
N ×4 at 0.4828 0.7500 0.4185; neighbours 2 Re at 1.97 Å, 4 Y at 2.34–3.25 Å
Volume 57.0 Å³ per formula unit, formation energy -80 kcal/mol

* * *

Crystal structures (±5 kJ/mol per atom)

### LiSbP4O12
Space group P1 (No. 1), 36 atoms in the conventional cell
Cell: a = 7.313 Å, b = 7.329 Å, c = 10.000 Å, α = 100.69 °, β = 105.20 °, γ = 111.61 °
Li ×1 at 0.7667 0.0189 0.7539
Li ×1 at 0.2438 0.0417 0.2458
Sb ×1 at 0.4593 0.4689 0.5078
Sb ×1 at 0.4696 0.9558 0.0054
P ×1 at 0.5311 0.6798 0.2220
P ×1 at 0.8041 0.7161 0.0495
P ×1 at 0.1734 0.7517 0.4479
P ×1 at 0.9652 0.7089 0.6594
P ×1 at 0.9607 0.3044 0.2763
P ×1 at 0.7966 0.2691 0.5211
P ×1 at 0.2478 0.2785 0.9842
P ×1 at 0.5471 0.3013 0.8369
O ×1 at 0.5357 0.6035 0.3499
O ×1 at 0.6655 0.7887 0.9568
O ×1 at 0.7366 0.6949 0.1894
O ×1 at 0.0326 0.8211 0.0928
O ×1 at 0.7486 0.7025 0.6447
O ×1 at 0.7351 0.4784 0.9713
O ×1 at 0.6147 0.3017 0.4324
O ×1 at 0.2310 0.9344 0.4003
O ×1 at 0.9934 0.7429 0.5142
O ×1 at 0.1367 0.8604 0.7925
O ×1 at 0.0358 0.5454 0.3071
O ×1 at 0.5622 0.1058 0.8556
O ×1 at 0.5159 0.8780 0.2306
O ×1 at 0.9506 0.4849 0.6492
O ×1 at 0.7528 0.1999 0.1524
O ×1 at 0.9353 0.2640 0.4228
O ×1 at 0.7676 0.1008 0.5837
O ×1 at 0.3371 0.7181 0.5525
O ×1 at 0.3380 0.5143 0.0796
O ×1 at 0.1321 0.2509 0.2609
O ×1 at 0.0186 0.1889 0.9209
O ×1 at 0.3413 0.3060 0.8567
O ×1 at 0.3649 0.1844 0.0756
O ×1 at 0.5524 0.3353 0.6977
Volume 228.2 Å³ per formula unit, formation energy -3987 kJ/mol

### Be3Ir
Space group I4/mmm (No. 139), 8 atoms in the conventional cell
Cell: a = 3.252 Å, c = 7.225 Å
Be ×4 at 0.0000 0.5000 0.2500
Be ×2 at 0.5000 0.5000 0.0000
Ir ×2 at 0.5000 0.5000 0.5000
Volume 38.2 Å³ per formula unit, formation energy -169 kJ/mol